# Crystal structures (calculated, ±0.05 eV per atom)

TmMn6InSn5
Space group P-6m2 (No. 187), 13 atoms in the conventional cell
Cell: a = 5.465 Å, c = 9.031 Å
Tm ×1; neighbours 8 Sn at 3.03–3.16 Å, 12 Mn at 3.52 Å
Mn ×6; neighbours 5 Sn at 2.72–2.85 Å, 4 Mn at 2.73 Å, 1 In at 2.79 Å, 2 Tm at 3.52 Å
In ×1; neighbours 6 Mn at 2.79 Å, 9 Sn at 3.16–3.49 Å
Sn ×1; neighbours 6 Mn at 2.72 Å, 3 Tm at 3.16 Å, 3 Sn at 3.16 Å
Sn ×1; neighbours 6 Mn at 2.73 Å, 3 Tm at 3.16 Å, 3 Sn at 3.16 Å
Sn ×2; neighbours 6 Mn at 2.85 Å, 1 Sn at 2.97 Å, 1 Tm at 3.03 Å, 3 In at 3.49 Å
Sn ×1; neighbours 6 Mn at 2.78 Å, 3 In at 3.16 Å
Volume 233.6 Å³ per formula unit, formation energy -2.86 eV per formula unit

MnIn2Te4
Space group I-42m (No. 121), 14 atoms in the conventional cell
Cell: a = 6.164 Å, c = 12.420 Å
Mn ×2; neighbours 4 Te at 2.75 Å
In ×4; neighbours 4 Te at 2.79 Å
Te ×8; neighbours 1 Mn at 2.75 Å, 2 In at 2.79 Å
Volume 236.0 Å³ per formula unit, formation energy -3.27 eV per formula unit
Same arrangement of atoms: ZnIn2Se4, MgIn2Te4, Cu2HgI4, Cu2GeS4

VMn2In
Space group Fm-3m (No. 225), 16 atoms in the conventional cell
Cell: a = 6.275 Å
Mn ×8; neighbours 4 In at 2.72 Å, 4 V at 2.72 Å, 6 Mn at 3.14 Å
V ×4; neighbours 8 Mn at 2.72 Å, 6 In at 3.14 Å
In ×4; neighbours 8 Mn at 2.72 Å, 6 V at 3.14 Å
Volume 61.8 Å³ per formula unit, formation energy -0.15 eV per formula unit
Same arrangement of atoms: LiTm2Ru, Pd2ZnGa, Sm2RhAg, Dy2RuCu